# Relaxed crystal structures (computed, ±3 kJ/mol per atom)

### BaNd2In2O7
Space group P4_2/mnm (No. 136), 48 atoms in the conventional cell
Cell: a = 5.871 Å, c = 20.323 Å
Ba ×4 at 0.7396 0.2604 0.5000; neighbours 12 O at 2.74–3.52 Å
Nd ×8 at 0.7212 0.2788 0.3145; neighbours 7 O at 2.24–2.63 Å
In ×8 at 0.7405 0.2595 0.1032; neighbours 6 O at 2.10–2.31 Å
O ×4 at 0.7967 0.7967 0.5000; neighbours 2 In at 2.12 Å, 4 Ba at 2.74–3.17 Å
O ×8 at 0.8207 0.1793 0.2121; neighbours 3 Nd at 2.24–2.43 Å, 1 In at 2.31 Å
O ×8 at 0.5000 0.0000 0.3833; neighbours 2 In at 2.10 Å, 2 Nd at 2.51 Å, 2 Ba at 3.15 Å
O ×4 at 0.0000 0.0000 0.3632; neighbours 2 In at 2.11 Å, 2 Nd at 2.52 Å, 2 Ba at 3.52 Å
O ×4 at 0.0000 0.0000 0.0927; neighbours 2 In at 2.16 Å, 2 Nd at 2.63 Å, 2 Ba at 2.74 Å
Volume 175.1 Å³ per formula unit, formation energy -3338 kJ/mol
Same arrangement of atoms: BaPr2Sc2O7, BaEu2Sc2O7, BaSm2Sc2O7, BaPr2In2O7

---

### Ba2NdInTe5
Space group Cmc2_1 (No. 36), 36 atoms in the conventional cell
Cell: a = 4.552 Å, b = 20.156 Å, c = 14.091 Å
Ba ×4 at 0.0000 0.3712 0.1833; neighbours 8 Te at 3.46–4.07 Å, 3 Nd at 4.52–4.88 Å, 4 Ba at 4.55–5.33 Å
Ba ×4 at 0.0000 0.3819 0.8182; neighbours 8 Te at 3.44–3.80 Å, 2 In at 4.42 Å, 4 Ba at 4.55–5.33 Å, 3 Nd at 4.77–5.06 Å
Nd ×4 at 0.0000 0.2912 0.4830; neighbours 6 Te at 3.05–3.29 Å, 2 In at 4.00 Å, 6 Ba at 4.52–5.06 Å, 2 Nd at 4.55 Å
In ×4 at 0.0000 0.0562 0.0647; neighbours 4 Te at 2.72–2.87 Å, 2 Nd at 4.00 Å, 2 Ba at 4.42 Å
Te ×4 at 0.0000 0.1405 0.4989; neighbours 1 Nd at 3.05 Å, 4 Ba at 3.44–3.46 Å
Te ×4 at 0.0000 0.2077 0.8344; neighbours 2 Nd at 3.09 Å, 3 Ba at 3.50–3.52 Å
Te ×4 at 0.0000 0.1887 0.1401; neighbours 1 In at 2.87 Å, 2 Nd at 3.20 Å, 3 Ba at 3.67–3.73 Å
Te ×4 at 0.5000 0.4961 0.2375; neighbours 1 In at 2.72 Å, 4 Ba at 3.48–3.54 Å
Te ×4 at 0.0000 0.4528 0.4478; neighbours 2 In at 2.82 Å, 1 Nd at 3.29 Å, 2 Ba at 3.80–4.07 Å
Volume 323.2 Å³ per formula unit, formation energy -1353 kJ/mol